## Relaxed crystal structure (calculated, ±3 kJ/mol per atom)

Ba4NbP4O18F2
Space group P1 (No. 1), 29 atoms in the conventional cell
Cell: a = 7.217 Å, b = 7.414 Å, c = 8.756 Å, α = 82.41 °, β = 85.32 °, γ = 89.26 °
Ba ×1 at 0.3577 0.1473 0.2796
Ba ×1 at 0.3445 0.3982 0.7145
Ba ×1 at 0.6557 0.6082 0.2774
Ba ×1 at 0.6531 0.8514 0.7206
Nb ×1 at 0.0283 0.0105 0.9997
P ×1 at 0.2173 0.6462 0.1741
P ×1 at 0.1790 0.9244 0.6544
P ×1 at 0.8256 0.0814 0.3433
P ×1 at 0.7708 0.3476 0.8294
O ×1 at 0.0487 0.5818 0.3005
O ×1 at 0.0266 0.9621 0.7806
O ×1 at 0.0728 0.7424 0.0643
O ×1 at 0.0486 0.9123 0.5098
O ×1 at 0.2574 0.0909 0.9790
O ×1 at 0.3151 0.4903 0.1103
O ×1 at 0.3146 0.0764 0.6069
O ×1 at 0.3385 0.7850 0.2271
O ×1 at 0.2680 0.7436 0.6867
O ×1 at 0.7336 0.2610 0.3124
O ×1 at 0.6554 0.2103 0.7686
O ×1 at 0.6912 0.9272 0.3835
O ×1 at 0.6663 0.5032 0.8878
O ×1 at 0.7509 0.8902 0.0185
O ×1 at 0.9466 0.0894 0.4944
O ×1 at 0.9034 0.2524 0.9484
O ×1 at 0.9853 0.0507 0.2210
O ×1 at 0.9487 0.4121 0.7134
F ×1 at 0.3575 0.4227 0.4211
F ×1 at 0.6387 0.5807 0.5728
Volume 462.9 Å³ per formula unit, formation energy -7317 kJ/mol

* * *

## Relaxed crystal structures (±0.05 eV/atom)

Cr3Mo
Space group Cmmm (No. 65), 8 atoms in the conventional cell
Cell: a = 2.969 Å, b = 4.207 Å, c = 8.306 Å
Cr ×4 at 0.5000 0.0000 0.2392; neighbours 10 Cr at 2.48–2.97 Å, 4 Mo at 2.63–3.02 Å
Cr ×2 at 0.0000 0.0000 0.0000; neighbours 14 Cr at 2.48–2.97 Å
Mo ×2 at 0.0000 0.0000 0.5000; neighbours 6 Mo at 2.57–2.97 Å, 8 Cr at 2.63–3.02 Å
Volume 51.9 Å³ per formula unit, formation energy 0.063 eV/atom

YbIrGa2
Space group Fm-3m (No. 225), 16 atoms in the conventional cell
Cell: a = 6.389 Å
Yb ×4 at 0.5000 0.5000 0.0000; neighbours 8 Ga at 2.77 Å, 6 Ir at 3.19 Å, 12 Yb at 4.52 Å
Ga ×8 at 0.7500 0.7500 0.2500; neighbours 4 Ir at 2.77 Å, 4 Yb at 2.77 Å
Ir ×4 at 0.0000 0.5000 0.0000; neighbours 8 Ga at 2.77 Å, 6 Yb at 3.19 Å
Volume 65.2 Å³ per formula unit, formation energy -0.533 eV/atom
Same arrangement of atoms: PaNi2Sn

Na4HfSi3GeO12
Space group P1 (No. 1), 126 atoms in the conventional cell
Cell: a = 8.870 Å, b = 8.873 Å, c = 21.633 Å, α = 90.10 °, β = 90.10 °, γ = 119.95 °
Na: neighbours 6 to 8 O at 2.28–3.02 Å
Hf: neighbours 6 O at 1.98–2.13 Å
Si: neighbours 4 O at 1.60–1.65 Å
Ge: neighbours 6 O at 1.84–1.96 Å
O: neighbours 1 Si at 1.60–1.65 Å, 0 to 1 Ge at 1.84–1.96 Å, 1 to 3 Na at 2.28–3.02 Å, 0 to 1 Hf at 1.98–2.13 Å
Volume 245.9 Å³ per formula unit, formation energy -2.825 eV/atom

MnHfN2
Space group R-3m (No. 166), 12 atoms in the conventional cell
Cell: a = 3.211 Å, c = 15.441 Å
Hf ×3 at 0.3333 0.6667 0.1667; neighbours 6 N at 2.20 Å
Mn ×3 at 0.0000 0.0000 0.0000; neighbours 6 N at 2.32 Å
N ×6 at 0.6667 0.3333 0.0898; neighbours 3 Hf at 2.20 Å, 3 Mn at 2.32 Å
Volume 46.0 Å³ per formula unit, formation energy -1.245 eV/atom
Same arrangement of atoms: LiBiS2, LiVO2, NdSmO2, Eu2PBr

NdHg
Space group Pm-3m (No. 221), 2 atoms in the conventional cell
Cell: a = 3.758 Å
Nd ×1 at 0.0000 0.0000 0.0000; neighbours 8 Hg at 3.25 Å, 6 Nd at 3.76 Å
Hg ×1 at 0.5000 0.5000 0.5000; neighbours 8 Nd at 3.25 Å
Volume 53.1 Å³ per formula unit, formation energy -0.637 eV/atom
Same arrangement of atoms: FeN, MgZn, LuZn, ErP

Hg2SO4
Space group P2/c (No. 13), 14 atoms in the conventional cell
Cell: a = 6.263 Å, b = 4.392 Å, c = 8.299 Å, β = 92.08 °
Hg ×4 at 0.8083 0.9384 0.5252; neighbours 3 O at 2.17–2.70 Å, 1 Hg at 2.51 Å
S ×2 at 0.5000 0.5636 0.7500; neighbours 4 O at 1.45–1.51 Å
O ×4 at 0.4962 0.2315 0.3955; neighbours 1 S at 1.51 Å, 2 Hg at 2.17–2.55 Å
O ×4 at 0.3037 0.6132 0.2403; neighbours 1 S at 1.45 Å, 1 Hg at 2.70 Å
Volume 114.1 Å³ per formula unit, formation energy -1.117 eV/atom